Crystal structure (computed, machine-learned potential, ±1.2 kcal/mol per atom)

### AlH10N2OF5
Space group Pbcn (No. 60), 76 atoms in the conventional cell
Cell: a = 10.338 Å, b = 8.014 Å, c = 7.659 Å
Al ×4 at 0.5000 0.8005 0.7500; neighbours 5 F at 1.78–1.82 Å, 1 O at 1.91 Å
H ×8 at 0.8813 0.0125 0.8982; neighbours 1 N at 1.03 Å
H ×8 at 0.8219 0.8744 0.0444; neighbours 1 N at 1.03 Å
H ×8 at 0.7389 0.9175 0.8654; neighbours 1 N at 1.02 Å
H ×8 at 0.7473 0.5610 0.0239; neighbours 1 N at 1.02 Å
H ×8 at 0.9819 0.6074 0.6461; neighbours 1 O at 0.98 Å
N ×8 at 0.2992 0.5325 0.0424; neighbours 4 H at 1.02 Å
O ×4 at 0.5000 0.0391 0.7500; neighbours 2 H at 0.98 Å, 1 Al at 1.91 Å
F ×8 at 0.8325 0.3042 0.6785; neighbours 1 Al at 1.82 Å
F ×8 at 0.5528 0.8014 0.9713; neighbours 1 Al at 1.78 Å
F ×4 at 0.0000 0.0764 0.7500; neighbours 1 Al at 1.80 Å
Volume 158.6 Å³ per formula unit, formation energy -705 kcal/mol

* * *

Crystal structures

### CsRb2MoF6
Space group Fm-3m (No. 225), 40 atoms in the conventional cell
Cell: a = 9.524 Å
Cs ×4 at 0.0000 0.0000 0.5000; neighbours 6 F at 2.72 Å
Rb ×8 at 0.2500 0.7500 0.7500; neighbours 12 F at 3.38 Å
Mo ×4 at 0.0000 0.5000 0.5000; neighbours 6 F at 2.04 Å
F ×24 at 0.0000 0.0000 0.2139; neighbours 1 Mo at 2.04 Å, 1 Cs at 2.72 Å, 4 Rb at 3.38 Å
Volume 216.0 Å³ per formula unit, formation energy -634 kcal/mol

### Na6Hf4Ta4Si9S3O48
Space group P1 (No. 1), 222 atoms in the conventional cell
Cell: a = 8.847 Å, b = 15.401 Å, c = 22.350 Å, α = 90.28 °, β = 90.01 °, γ = 90.07 °
Na: neighbours 6 to 8 O at 2.28–3.05 Å
Hf: neighbours 6 O at 1.91–2.37 Å
Ta: neighbours 6 O at 1.83–2.32 Å
Si: neighbours 4 O at 1.58–1.68 Å
S: neighbours 4 O at 1.44–1.50 Å
O: neighbours 0 to 1 Si at 1.58–1.68 Å, 0 to 1 Ta at 1.83–2.32 Å, 0 to 1 S at 1.44–1.50 Å, 0 to 2 Na at 2.28–3.05 Å, 0 to 1 Hf at 1.91–2.37 Å
Volume 1015.1 Å³ per formula unit, formation energy -4928 kcal/mol

### Lu7Ni2Te2
Space group Imm2 (No. 44), 22 atoms in the conventional cell
Cell: a = 3.794 Å, b = 15.052 Å, c = 9.333 Å
Lu ×4 at 0.0000 0.3136 0.3761; neighbours 3 Ni at 2.74–3.07 Å, 1 Te at 3.10 Å, 10 Lu at 3.33–3.79 Å
Lu ×2 at 0.0000 0.0000 0.9989; neighbours 3 Te at 3.12–3.18 Å, 12 Lu at 3.58–4.37 Å, 2 Ni at 3.63 Å
Lu ×4 at 0.0000 0.8667 0.5823; neighbours 2 Ni at 2.72 Å, 3 Te at 3.03–3.10 Å, 10 Lu at 3.33–4.37 Å
Lu ×4 at 0.5000 0.1448 0.2287; neighbours 3 Ni at 2.77–3.66 Å, 2 Te at 3.07 Å, 11 Lu at 3.35–4.36 Å
Ni ×4 at 0.5000 0.2630 0.5710; neighbours 9 Lu at 2.72–3.66 Å
Te ×2 at 0.0000 0.0000 0.3397; neighbours 7 Lu at 3.03–3.18 Å
Te ×2 at 0.5000 0.0000 0.7335; neighbours 8 Lu at 3.10–3.12 Å
Volume 266.5 Å³ per formula unit, formation energy -185 kcal/mol

### CaMg14Fe
Space group Amm2 (No. 38), 32 atoms in the conventional cell
Cell: a = 10.267 Å, b = 6.321 Å, c = 11.241 Å
Ca ×2 at 0.5000 0.5000 0.6779; neighbours 2 Fe at 3.17 Å, 10 Mg at 3.21–3.24 Å
Mg ×2 at 0.0000 0.5000 0.6652; neighbours 12 Mg at 3.11–3.26 Å
Mg ×2 at 0.0000 0.0000 0.6682; neighbours 12 Mg at 3.15–3.29 Å
Mg ×4 at 0.5000 0.7581 0.4291; neighbours 2 Fe at 2.98–3.47 Å, 8 Mg at 3.06–3.26 Å, 2 Ca at 3.21–3.24 Å
Mg ×4 at 0.0000 0.7449 0.4168; neighbours 12 Mg at 3.08–3.36 Å
Mg ×8 at 0.2505 0.7563 0.5815; neighbours 10 Mg at 3.08–3.34 Å, 1 Fe at 3.11 Å, 1 Ca at 3.22 Å
Mg ×4 at 0.2388 0.0000 0.3349; neighbours 11 Mg at 3.08–3.28 Å, 1 Ca at 3.21 Å
Mg ×4 at 0.2718 0.5000 0.3224; neighbours 1 Fe at 2.99 Å, 11 Mg at 3.10–3.36 Å
Fe ×2 at 0.5000 0.0000 0.6565; neighbours 10 Mg at 2.98–3.47 Å, 2 Ca at 3.17 Å
Volume 364.8 Å³ per formula unit, formation energy 33 kcal/mol